Crystal structures (calculated, machine-learned potential, ±5 kJ/mol per atom)

### Ho3Er
Space group I4/mmm (No. 139), 8 atoms in the conventional cell
Cell: a = 4.930 Å, c = 9.857 Å
Ho ×4 at 0.0000 0.5000 0.2500; neighbours 8 Ho at 3.49 Å, 4 Er at 3.49 Å
Ho ×2 at 0.5000 0.5000 0.0000; neighbours 8 Ho at 3.49 Å, 4 Er at 3.49 Å
Er ×2 at 0.0000 0.0000 0.0000; neighbours 12 Ho at 3.49 Å
Volume 119.8 Å³ per formula unit, formation energy 11 kJ/mol

### La3Ga5HfO14
Space group P321 (No. 150), 23 atoms in the conventional cell
Cell: a = 8.266 Å, c = 5.142 Å
La ×3 at 0.5738 0.0000 0.5000; neighbours 8 O at 2.41–2.90 Å
Hf ×1 at 0.0000 0.0000 0.5000; neighbours 6 O at 2.08 Å
Ga ×2 at 0.3333 0.6667 0.0324; neighbours 4 O at 1.80–1.85 Å
Ga ×3 at 0.2463 0.0000 0.0000; neighbours 4 O at 1.84–1.86 Å
O ×6 at 0.1460 0.2281 0.7439; neighbours 1 Ga at 1.84 Å, 1 Hf at 2.08 Å, 1 La at 2.41 Å
O ×2 at 0.3333 0.6667 0.6820; neighbours 1 Ga at 1.80 Å, 3 La at 2.63 Å
O ×6 at 0.4583 0.1473 0.8021; neighbours 2 Ga at 1.85 Å, 2 La at 2.44–2.90 Å
Volume 304.3 Å³ per formula unit, formation energy -6693 kJ/mol

---

Crystal structure (±0.05 eV per atom)

H4N2O3
Space group Pna2_1 (No. 33), 36 atoms in the conventional cell
Cell: a = 7.450 Å, b = 6.411 Å, c = 6.162 Å
H ×4 at 0.0350 0.1859 0.9614
H ×4 at 0.7145 0.0384 0.9729
H ×4 at 0.2090 0.3344 0.4244
H ×4 at 0.5160 0.2265 0.7117
N ×4 at 0.3926 0.7312 0.3271
N ×4 at 0.8211 0.9647 0.2497
O ×4 at 0.9325 0.1128 0.2213
O ×4 at 0.7272 0.9059 0.0544
O ×4 at 0.1859 0.4835 0.4017
Volume 73.6 Å³ per formula unit, formation energy -2.33 eV per formula unit